Lowest-energy products of mixtures of solids, 0 K (computed)

Tb2S3 + 6 Li ⟶ 2 Tb + 3 Li2S
Formation energies (kJ/mol): Tb2S3 −1156; Li 0; Tb 0; Li2S −447.
ΔE = 2×(0) + 3×(−447) − 1×(−1156) − 6×(0) = −185 ± 40 kJ/mol

2 CuS + Hf ⟶ 2 Cu + HfS2
Formation energies (kJ/mol): CuS −54; Hf 0; Cu 0; HfS2 −515.
ΔE = 2×(0) + 1×(−515) − 2×(−54) − 1×(0) = −407 ± 16 kJ/mol

---

3 SnCl4 + 4 Ho ⟶ 3 Sn + 4 HoCl3   −2228 ± 40 kJ/mol
KCl + Zr: no products of lower energy found
4 RbF + La ⟶ 3 Rb + RbLaF4   −75 ± 17 kJ/mol
HgS + 2 Na ⟶ Hg + Na2S   −323 ± 13 kJ/mol

---

PrI3 + Cr: no products of lower energy found

3 ReCl4 + 4 La ⟶ 3 Re + 4 LaCl3
Formation energies (eV): ReCl4 -3.54; La 0.00; Re 0.00; LaCl3 -11.15.
ΔE = 3×(0.00) + 4×(-11.15) − 3×(-3.54) − 4×(0.00) = -33.98 ± 0.4 eV

3 SmF3 + Tb ⟶ 3 SmF2 + TbF3
Formation energies (eV): SmF3 -17.5446; Tb 0.0000; SmF2 -12.2392; TbF3 -17.6018.
ΔE = 3×(-12.2392) + 1×(-17.6018) − 3×(-17.5446) − 1×(0.0000) ≈ -1.69 ± 0.3 eV